## Crystal structures of Ce4ZrO10 (calculated, ±10 kJ/mol)

A) R-3m, 189.0 Å³ per formula unit, relative energy 0.0 kJ/mol
   Ce: 8 O at 2.30–2.36 Å
   Ce: 8 O at 2.32–2.36 Å
   Zr: 8 O at 2.13–2.27 Å
   O: 1 Zr at 2.13 Å, 3 Ce at 2.32 Å
   O: 4 Ce at 2.32–2.36 Å
   O: 4 Ce at 2.32–2.35 Å
   O: 3 Zr at 2.27 Å, 1 Ce at 2.30 Å
   O: 4 Ce at 2.32–2.36 Å

B) I4/mmm, 188.9 Å³ per formula unit, relative energy 15.2 kJ/mol
   Ce: 8 O at 2.32 Å
   Ce: 8 O at 2.32 Å
   Zr: 8 O at 2.25 Å
   O: 2 Zr at 2.25 Å, 2 Ce at 2.32 Å
   O: 4 Ce at 2.32 Å
   O: 4 Ce at 2.32 Å

## Crystal structures of Ce5O9 (±2 kcal/mol)

1) P-1, 205.8 Å³ per formula unit, relative energy 0.0 kcal/mol; a = 6.680 Å, b = 7.780 Å, c = 8.684 Å, α = 77.0 °, β = 74.9 °, γ = 73.1 °
   Ce: 7 to 8 O at 2.17–2.57 Å
   O: 4 Ce at 2.17–2.57 Å
2) I-4, 204.5 Å³ per formula unit, relative energy 9.5 kcal/mol; a = 8.598 Å, c = 5.533 Å
   Ce: 7 to 8 O at 2.26–2.59 Å
   O: 4 Ce at 2.26–2.59 Å

## Crystal structures of Ce5PdGe2 (±7 meV/atom)

A) I422, 212.7 Å³ per formula unit, energy above the lowest 16 meV/atom; a = 7.738 Å, c = 14.212 Å
   Ce: 2 Pd at 3.08–4.02 Å, 3 to 4 Ge at 3.05–3.17 Å, 8 to 11 Ce at 3.37–4.19 Å
   Ge: 1 Ge at 2.71 Å, 8 Ce at 3.05–3.17 Å
   Pd: 10 Ce at 3.08–4.02 Å

B) Amm2, 217.8 Å³ per formula unit, energy above the lowest 0 meV/atom; a = 6.512 Å, b = 15.183 Å, c = 8.811 Å
   Ce: 3 to 5 Ge at 3.03–3.49 Å, 9 to 10 Ce at 3.12–4.91 Å, 0 to 2 Pd at 3.00–3.50 Å
   Ge: 9 Ce at 3.03–3.49 Å
   Pd: 9 Ce at 3.00–3.50 Å